Crystal structures (computed, ±1.2 kcal/mol per atom)

Ba2TbBiO6
Space group Pn-3 (No. 201), 40 atoms in the conventional cell, origin choice 2
Cell: a = 8.580 Å
Ba ×2 at 0.2500 0.2500 0.2500; neighbours 12 O at 3.03 Å
Ba ×6 at 0.7500 0.7500 0.2500; neighbours 12 O at 2.83–3.24 Å
Tb ×4 at 0.0000 0.0000 0.0000; neighbours 6 O at 2.23 Å
Bi ×4 at 0.5000 0.5000 0.5000; neighbours 6 O at 2.08 Å
O ×24 at 0.9841 0.0172 0.2588; neighbours 1 Bi at 2.08 Å, 1 Tb at 2.23 Å, 4 Ba at 2.83–3.24 Å
Volume 157.9 Å³ per formula unit, formation energy -624 kcal/mol
Same arrangement of atoms: Ba2CaWO6, Ba2EuWO6, TbEu2SbO6, Ba2NdBiO6

---

NaPb2IO6
Space group P2_1/c (No. 14), 20 atoms in the conventional cell
Cell: a = 6.013 Å, b = 5.644 Å, c = 10.064 Å, β = 125.68 °
Na ×2 at 0.0000 0.5000 0.5000; neighbours 6 O at 2.30–2.37 Å
Pb ×4 at 0.2670 0.9824 0.7589; neighbours 7 O at 2.45–3.07 Å
I ×2 at 0.5000 0.5000 0.0000; neighbours 6 O at 1.87 Å
O ×4 at 0.2068 0.5393 0.7800; neighbours 1 I at 1.87 Å, 1 Na at 2.33 Å, 2 Pb at 2.55–2.66 Å
O ×4 at 0.3320 0.2631 0.5219; neighbours 1 I at 1.88 Å, 1 Na at 2.30 Å, 3 Pb at 2.45–3.07 Å
O ×4 at 0.3282 0.7930 0.5608; neighbours 1 I at 1.88 Å, 1 Na at 2.37 Å, 2 Pb at 2.47–2.67 Å
Volume 138.7 Å³ per formula unit, formation energy -238 kcal/mol

---

KBC2N2
Space group P1 (No. 1), 24 atoms in the conventional cell
Cell: a = 7.854 Å, b = 7.859 Å, c = 8.550 Å, α = 117.12 °, β = 116.84 °, γ = 90.02 °
K ×1 at 0.8751 0.6806 0.2501; neighbours 5 N at 2.78–3.55 Å
K ×1 at 0.3786 0.5719 0.2529; neighbours 5 N at 2.78–3.56 Å
K ×1 at 0.4282 0.1247 0.7491; neighbours 5 N at 2.78–3.56 Å
K ×1 at 0.3177 0.6222 0.7479; neighbours 5 N at 2.78–3.55 Å
B ×1 at 0.9689 0.2180 0.2828; neighbours 1 N at 1.42 Å, 2 C at 1.52–1.54 Å
B ×1 at 0.3153 0.0654 0.2826; neighbours 1 N at 1.42 Å, 2 C at 1.52–1.54 Å
B ×1 at 0.9347 0.0322 0.7183; neighbours 1 N at 1.42 Å, 2 C at 1.52–1.54 Å
B ×1 at 0.7813 0.6849 0.7164; neighbours 1 N at 1.42 Å, 2 C at 1.52–1.54 Å
C ×1 at 0.1383 0.3209 0.2897; neighbours 1 N at 1.27 Å, 1 B at 1.52 Å
C ×1 at 0.1530 0.9697 0.2899; neighbours 1 N at 1.27 Å, 1 B at 1.52 Å
C ×1 at 0.0435 0.2278 0.7652; neighbours 1 N at 1.16 Å, 1 B at 1.54 Å
C ×1 at 0.7738 0.2809 0.2370; neighbours 1 N at 1.16 Å, 1 B at 1.54 Å
C ×1 at 0.7177 0.5345 0.7614; neighbours 1 N at 1.16 Å, 1 B at 1.54 Å
C ×1 at 0.4650 0.9566 0.2364; neighbours 1 N at 1.16 Å, 1 B at 1.54 Å
C ×1 at 0.0302 0.8623 0.7100; neighbours 1 N at 1.27 Å, 1 B at 1.52 Å
C ×1 at 0.6789 0.8477 0.7105; neighbours 1 N at 1.27 Å, 1 B at 1.52 Å
N ×1 at 0.2809 0.2456 0.2899; neighbours 1 C at 1.27 Å, 1 B at 1.42 Å, 2 K at 2.87–3.55 Å
N ×1 at 0.0107 0.0452 0.2904; neighbours 1 C at 1.27 Å, 1 B at 1.42 Å, 2 K at 2.87–3.56 Å
N ×1 at 0.1509 0.3675 0.8141; neighbours 1 C at 1.16 Å, 3 K at 2.78–2.97 Å
N ×1 at 0.6344 0.3401 0.1887; neighbours 1 C at 1.16 Å, 3 K at 2.78–2.97 Å
N ×1 at 0.6579 0.4428 0.8095; neighbours 1 C at 1.16 Å, 3 K at 2.78–2.97 Å
N ×1 at 0.5562 0.8488 0.1877; neighbours 1 C at 1.16 Å, 3 K at 2.78–2.97 Å
N ×1 at 0.9543 0.7193 0.7088; neighbours 1 C at 1.27 Å, 1 B at 1.42 Å, 2 K at 2.87–3.55 Å
N ×1 at 0.7545 0.9904 0.7109; neighbours 1 C at 1.27 Å, 1 B at 1.42 Å, 2 K at 2.87–3.56 Å
Volume 101.2 Å³ per formula unit, formation energy 5 kcal/mol

---

CoPdH12C4N4O12
Space group P1 (No. 1), 34 atoms in the conventional cell
Cell: a = 6.468 Å, b = 7.435 Å, c = 7.553 Å, α = 110.18 °, β = 97.70 °, γ = 91.46 °
Co ×1 at 0.9793 0.0119 0.5017; neighbours 6 O at 1.87–2.49 Å
H ×1 at 0.1235 0.8638 0.8372; neighbours 1 N at 1.02 Å
H ×1 at 0.3385 0.3299 0.0902; neighbours 1 N at 1.02 Å
H ×1 at 0.8731 0.1404 0.1629; neighbours 1 N at 1.02 Å
H ×1 at 0.6658 0.6757 0.9141; neighbours 1 N at 1.02 Å
H ×1 at 0.2272 0.7136 0.9329; neighbours 1 N at 1.02 Å
H ×1 at 0.5177 0.3359 0.2688; neighbours 1 N at 1.02 Å
H ×1 at 0.7667 0.2895 0.0673; neighbours 1 N at 1.02 Å
H ×1 at 0.4808 0.6628 0.7384; neighbours 1 N at 1.02 Å
H ×1 at 0.1265 0.9024 0.0659; neighbours 1 N at 1.02 Å
H ×1 at 0.2847 0.2319 0.2453; neighbours 1 N at 1.02 Å
H ×1 at 0.8633 0.1004 0.9323; neighbours 1 N at 1.02 Å
H ×1 at 0.7089 0.7731 0.7559; neighbours 1 N at 1.02 Å
Pd ×1 at 0.4977 0.0013 0.0017; neighbours 4 N at 2.04 Å
C ×1 at 0.8244 0.6538 0.4310; neighbours 2 O at 1.22–1.30 Å, 1 C at 1.55 Å
C ×1 at 0.1688 0.3312 0.7660; neighbours 2 O at 1.22–1.29 Å, 1 C at 1.55 Å
C ×1 at 0.1742 0.3546 0.5710; neighbours 2 O at 1.22–1.30 Å, 1 C at 1.55 Å
C ×1 at 0.8323 0.6766 0.2359; neighbours 2 O at 1.22–1.29 Å, 1 C at 1.55 Å
N ×1 at 0.2113 0.8565 0.9567; neighbours 3 H at 1.02 Å, 1 Pd at 2.05 Å
N ×1 at 0.3978 0.2517 0.1707; neighbours 3 H at 1.02 Å, 1 Pd at 2.04 Å
N ×1 at 0.7825 0.1467 0.0444; neighbours 3 H at 1.02 Å, 1 Pd at 2.04 Å
N ×1 at 0.6000 0.7514 0.8336; neighbours 3 H at 1.02 Å, 1 Pd at 2.04 Å
O ×1 at 0.8913 0.8089 0.5757; neighbours 1 C at 1.30 Å, 1 Co at 1.88 Å
O ×1 at 0.0830 0.1685 0.7543; neighbours 1 C at 1.29 Å, 1 Co at 1.88 Å
O ×1 at 0.1003 0.2019 0.4267; neighbours 1 C at 1.30 Å, 1 Co at 1.88 Å
O ×1 at 0.9104 0.8423 0.2477; neighbours 1 C at 1.29 Å, 1 Co at 1.88 Å
O ×1 at 0.7568 0.5042 0.4416; neighbours 1 C at 1.22 Å
O ×1 at 0.2460 0.4586 0.9148; neighbours 1 C at 1.22 Å
O ×1 at 0.2474 0.5023 0.5600; neighbours 1 C at 1.22 Å
O ×1 at 0.7654 0.5456 0.0867; neighbours 1 C at 1.22 Å
O ×1 at 0.3201 0.8633 0.4895; neighbours 1 O at 1.21 Å, 1 Co at 2.49 Å
O ×1 at 0.7180 0.1121 0.4930; neighbours 1 O at 1.25 Å, 1 Co at 1.87 Å
O ×1 at 0.6426 0.1696 0.6453; neighbours 1 O at 1.25 Å
O ×1 at 0.3737 0.7676 0.3406; neighbours 1 O at 1.21 Å
Volume 336.8 Å³ per formula unit, formation energy -533 kcal/mol

---

MgC2N2
Space group P4_2nm (No. 102), 10 atoms in the conventional cell
Cell: a = 6.182 Å, c = 6.182 Å
Mg ×2 at 0.5000 0.5000 0.2459; neighbours 2 N at 2.03 Å
C ×4 at 0.2974 0.2974 0.4469; neighbours 1 N at 1.16 Å
N ×4 at 0.3111 0.6889 0.0551; neighbours 1 C at 1.16 Å, 1 Mg at 2.03 Å
Volume 118.1 Å³ per formula unit, formation energy -22 kcal/mol
Same arrangement of atoms: BeC2N2

---

Cu2W3Se6
Space group Cmc2_1 (No. 36), 44 atoms in the conventional cell
Cell: a = 3.294 Å, b = 17.511 Å, c = 14.290 Å
Cu ×4 at 0.0000 0.7271 0.5230; neighbours 4 Se at 2.34–2.49 Å
Cu ×4 at 0.0000 0.9477 0.4802; neighbours 4 Se at 2.29–2.46 Å
W ×4 at 0.0000 0.7111 0.7482; neighbours 6 Se at 2.51–2.61 Å
W ×4 at 0.5000 0.8944 0.7510; neighbours 6 Se at 2.49–2.58 Å
W ×4 at 0.0000 0.0686 0.7491; neighbours 6 Se at 2.56–2.65 Å
Se ×4 at 0.0000 0.7183 0.1353; neighbours 2 Cu at 2.49 Å, 3 W at 2.58–2.61 Å
Se ×4 at 0.5000 0.8907 0.1207; neighbours 1 Cu at 2.49 Å, 3 W at 2.55–2.57 Å
Se ×4 at 0.0000 0.0479 0.1406; neighbours 1 Cu at 2.29 Å, 3 W at 2.49–2.56 Å
Se ×4 at 0.5000 0.7784 0.8592; neighbours 1 Cu at 2.34 Å, 3 W at 2.55–2.57 Å
Se ×4 at 0.0000 0.9499 0.8646; neighbours 1 Cu at 2.44 Å, 3 W at 2.51–2.65 Å
Se ×4 at 0.5000 0.1149 0.8781; neighbours 2 Cu at 2.46 Å, 3 W at 2.51–2.60 Å
Volume 206.0 Å³ per formula unit, formation energy -60 kcal/mol

---

Na4Cu2S3
Space group I4_1/a (No. 88), 144 atoms in the conventional cell, origin choice 2
Cell: a = 9.417 Å, c = 36.307 Å
Na ×4 at 0.0000 0.2500 0.6250; neighbours 4 S at 2.71 Å
Na ×4 at 0.5000 0.7500 0.6250; neighbours 4 S at 2.84 Å
Na ×8 at 0.0000 0.2500 0.5338; neighbours 4 S at 2.85 Å
Na ×8 at 0.0000 0.7500 0.6170; neighbours 4 S at 2.78–2.81 Å
Na ×8 at 0.5000 0.2500 0.5390; neighbours 4 S at 2.82 Å
Na ×16 at 0.7461 0.5430 0.5395; neighbours 4 S at 2.74–2.80 Å
Na ×16 at 0.7499 0.0069 0.6184; neighbours 4 S at 2.77–2.80 Å
Cu ×16 at 0.6044 0.9010 0.5453; neighbours 2 S at 2.16–2.17 Å
Cu ×16 at 0.8838 0.9061 0.5429; neighbours 2 S at 2.15–2.16 Å
S ×16 at 0.7421 0.8013 0.5048; neighbours 2 Cu at 2.16 Å, 4 Na at 2.74–2.85 Å
S ×16 at 0.0137 0.0134 0.5827; neighbours 1 Cu at 2.15 Å, 6 Na at 2.71–2.85 Å
S ×16 at 0.5169 0.4882 0.5866; neighbours 1 Cu at 2.16 Å, 6 Na at 2.77–2.84 Å
Volume 201.2 Å³ per formula unit, formation energy -207 kcal/mol

---

Tl2MoCl6
Space group I4/mmm (No. 139), 18 atoms in the conventional cell
Cell: a = 6.802 Å, c = 9.957 Å
Tl ×4 at 0.0000 0.5000 0.2500; neighbours 12 Cl at 3.40–3.46 Å
Mo ×2 at 0.5000 0.5000 0.5000; neighbours 6 Cl at 2.36–2.39 Å
Cl ×8 at 0.7453 0.2547 0.5000; neighbours 1 Mo at 2.36 Å, 4 Tl at 3.46 Å
Cl ×4 at 0.0000 0.0000 0.2400; neighbours 1 Mo at 2.39 Å, 4 Tl at 3.40 Å
Volume 230.3 Å³ per formula unit, formation energy -227 kcal/mol
Same arrangement of atoms: Cs2UBr6, Cs2NpBr6, Rb2UBr6, K2RuBr6